Crystal structures (calculated, machine-learned potential, ±0.05 eV per atom)

Mn2O3F
Space group Amm2 (No. 38), 60 atoms in the conventional cell
Cell: a = 14.744 Å, b = 6.183 Å, c = 6.469 Å
Mn ×4 at 0.2005 0.5000 0.4879; neighbours 4 O at 1.89–1.94 Å, 2 F at 2.02–2.07 Å
Mn ×4 at 0.4004 0.5000 0.4945; neighbours 4 O at 1.91 Å, 2 F at 2.08–2.11 Å
Mn ×2 at 0.0000 0.5000 0.4853; neighbours 4 O at 1.83–1.89 Å, 2 F at 2.01 Å
Mn ×4 at 0.0996 0.5000 0.0170; neighbours 5 O at 1.87–1.90 Å, 1 F at 2.02 Å
Mn ×2 at 0.5000 0.5000 0.9692; neighbours 5 O at 1.85–1.90 Å, 1 F at 1.93 Å
Mn ×4 at 0.3010 0.5000 0.0184; neighbours 5 O at 1.83–1.92 Å, 1 F at 1.97 Å
O ×4 at 0.6975 0.5000 0.3019; neighbours 3 Mn at 1.83–1.93 Å
O ×4 at 0.0961 0.5000 0.3053; neighbours 3 Mn at 1.83–1.94 Å
O ×8 at 0.6002 0.6918 0.9902; neighbours 3 Mn at 1.89–1.91 Å
O ×8 at 0.1992 0.6944 0.0090; neighbours 3 Mn at 1.89–1.92 Å
O ×4 at 0.0000 0.6952 0.0050; neighbours 3 Mn at 1.89 Å
O ×2 at 0.5000 0.5000 0.6832; neighbours 3 Mn at 1.85–1.91 Å
F ×2 at 0.5000 0.5000 0.2677; neighbours 3 Mn at 1.93–2.08 Å
F ×4 at 0.2945 0.5000 0.7146; neighbours 3 Mn at 1.97–2.11 Å
F ×4 at 0.0967 0.5000 0.7043; neighbours 3 Mn at 2.01–2.07 Å
Volume 59.0 Å³ per formula unit, formation energy -12.31 eV per formula unit

SrGeP2O8
Space group C2/c (No. 15), 48 atoms in the conventional cell
Cell: a = 16.133 Å, b = 5.049 Å, c = 7.846 Å, β = 115.28 °
Sr ×4 at 0.5000 0.6982 0.7500; neighbours 10 O at 2.58–3.34 Å
Ge ×4 at 0.2500 0.7500 0.5000; neighbours 6 O at 1.81–1.88 Å
P ×8 at 0.1472 0.2591 0.2633; neighbours 4 O at 1.50–1.56 Å
O ×8 at 0.1646 0.0276 0.4048; neighbours 1 P at 1.55 Å, 1 Ge at 1.88 Å, 1 Sr at 2.66 Å
O ×8 at 0.1505 0.5225 0.3688; neighbours 1 P at 1.56 Å, 1 Ge at 1.88 Å, 1 Sr at 2.61 Å
O ×8 at 0.2254 0.2658 0.2048; neighbours 1 P at 1.52 Å, 1 Ge at 1.81 Å
O ×8 at 0.0521 0.2268 0.1094; neighbours 1 P at 1.50 Å, 3 Sr at 2.58–3.34 Å
Volume 144.5 Å³ per formula unit, formation energy -32.38 eV per formula unit

Ba5Y3Br19
Space group P1 (No. 1), 54 atoms in the conventional cell
Cell: a = 10.012 Å, b = 13.652 Å, c = 14.801 Å, α = 85.27 °, β = 71.25 °, γ = 79.26 °
Ba ×1 at 0.2608 0.5706 0.4504; neighbours 9 Br at 3.18–4.14 Å
Ba ×1 at 0.5359 0.8196 0.2437; neighbours 8 Br at 3.15–3.78 Å
Ba ×1 at 0.8771 0.3136 0.8199; neighbours 9 Br at 3.19–4.12 Å
Ba ×1 at 0.2208 0.2824 0.2000; neighbours 8 Br at 3.10–3.55 Å
Ba ×1 at 0.7070 0.1884 0.3217; neighbours 9 Br at 3.32–3.72 Å
Ba ×1 at 0.2735 0.8125 0.6784; neighbours 9 Br at 3.32–3.73 Å
Ba ×1 at 0.7604 0.7174 0.8005; neighbours 8 Br at 3.10–3.56 Å
Ba ×1 at 0.1061 0.6861 0.1790; neighbours 9 Br at 3.19–4.14 Å
Ba ×1 at 0.4471 0.1801 0.7560; neighbours 8 Br at 3.15–3.76 Å
Ba ×1 at 0.7204 0.4294 0.5500; neighbours 9 Br at 3.18–4.14 Å
Y ×1 at 0.6833 0.4760 0.1551; neighbours 6 Br at 2.73–2.86 Å
Y ×1 at 0.1809 0.0158 0.0311; neighbours 6 Br at 2.71–2.83 Å
Y ×1 at 0.8631 0.8228 0.4733; neighbours 6 Br at 2.73–2.89 Å
Y ×1 at 0.1178 0.1766 0.5267; neighbours 6 Br at 2.72–2.89 Å
Y ×1 at 0.8008 0.9847 0.9691; neighbours 6 Br at 2.71–2.83 Å
Y ×1 at 0.2986 0.5241 0.8448; neighbours 6 Br at 2.73–2.86 Å
Br ×1 at 0.5564 0.3141 0.1487; neighbours 1 Y at 2.77 Å, 2 Ba at 3.30–3.55 Å
Br ×1 at 0.7414 0.5084 0.9616; neighbours 1 Y at 2.75 Å, 2 Ba at 3.33–3.56 Å
Br ×1 at 0.1684 0.1421 0.7035; neighbours 1 Y at 2.81 Å, 2 Ba at 3.27–3.44 Å
Br ×1 at 0.5993 0.4442 0.3574; neighbours 1 Y at 2.86 Å, 3 Ba at 3.40–3.49 Å
Br ×1 at 0.8119 0.6321 0.1734; neighbours 1 Y at 2.76 Å, 2 Ba at 3.19–3.35 Å
Br ×1 at 0.4364 0.6189 0.2001; neighbours 1 Y at 2.78 Å, 3 Ba at 3.26–3.62 Å
Br ×1 at 0.3210 0.8592 0.1084; neighbours 1 Y at 2.71 Å, 2 Ba at 3.33–3.37 Å
Br ×1 at 0.6846 0.8141 0.0039; neighbours 1 Y at 2.73 Å, 2 Ba at 3.19–3.38 Å
Br ×1 at 0.1412 0.3692 0.5504; neighbours 1 Y at 2.74 Å, 3 Ba at 3.26–4.14 Å
Br ×1 at 0.6604 0.1418 0.8925; neighbours 1 Y at 2.71 Å, 2 Ba at 3.33–3.37 Å
Br ×1 at 0.0250 0.8654 0.0231; neighbours 2 Y at 2.81–2.83 Å, 1 Ba at 3.39 Å
Br ×1 at 0.4508 0.7383 0.4564; neighbours 3 Ba at 3.15–3.33 Å
Br ×1 at 0.1488 0.7878 0.3538; neighbours 1 Y at 2.81 Å, 3 Ba at 3.21–3.78 Å
Br ×1 at 0.0514 0.0767 0.2166; neighbours 1 Y at 2.76 Å, 2 Ba at 3.41–3.50 Å
Br ×1 at 0.6277 0.0352 0.1545; neighbours 1 Y at 2.80 Å, 2 Ba at 3.29–3.72 Å
Br ×1 at 0.8360 0.5155 0.6983; neighbours 3 Ba at 3.10–3.20 Å
Br ×1 at 0.0223 0.7371 0.6012; neighbours 1 Y at 2.89 Å, 3 Ba at 3.29–3.42 Å
Br ×1 at 0.6218 0.8299 0.6374; neighbours 1 Y at 2.81 Å, 2 Ba at 3.30–3.39 Å
Br ×1 at 0.9169 0.3347 0.1526; neighbours 1 Y at 2.73 Å, 2 Ba at 3.28–3.47 Å
Br ×1 at 0.1786 0.9739 0.5201; neighbours 1 Y at 2.72 Å, 1 Ba at 3.32 Å
Br ×1 at 0.7977 0.0257 0.4801; neighbours 1 Y at 2.73 Å, 1 Ba at 3.32 Å
Br ×1 at 0.0646 0.6653 0.8476; neighbours 1 Y at 2.73 Å, 2 Ba at 3.28–3.47 Å
Br ×1 at 0.3594 0.1687 0.3630; neighbours 1 Y at 2.81 Å, 2 Ba at 3.30–3.39 Å
Br ×1 at 0.9586 0.2629 0.3991; neighbours 1 Y at 2.89 Å, 3 Ba at 3.29–3.42 Å
Br ×1 at 0.1463 0.4847 0.3014; neighbours 3 Ba at 3.10–3.20 Å
Br ×1 at 0.3549 0.9649 0.8460; neighbours 1 Y at 2.80 Å, 2 Ba at 3.29–3.73 Å
Br ×1 at 0.9292 0.9236 0.7836; neighbours 1 Y at 2.76 Å, 2 Ba at 3.41–3.50 Å
Br ×1 at 0.8323 0.2112 0.6463; neighbours 1 Y at 2.81 Å, 3 Ba at 3.21–3.76 Å
Br ×1 at 0.5298 0.2628 0.5437; neighbours 3 Ba at 3.15–3.33 Å
Br ×1 at 0.8398 0.6303 0.4499; neighbours 1 Y at 2.74 Å, 3 Ba at 3.25–4.14 Å
Br ×1 at 0.2967 0.1866 0.9962; neighbours 1 Y at 2.73 Å, 2 Ba at 3.19–3.39 Å
Br ×1 at 0.9573 0.1351 0.9764; neighbours 2 Y at 2.81–2.83 Å, 1 Ba at 3.39 Å
Br ×1 at 0.5459 0.3815 0.7993; neighbours 1 Y at 2.78 Å, 3 Ba at 3.26–3.60 Å
Br ×1 at 0.1715 0.3677 0.8248; neighbours 1 Y at 2.76 Å, 2 Ba at 3.19–3.35 Å
Br ×1 at 0.3826 0.5571 0.6427; neighbours 1 Y at 2.86 Å, 3 Ba at 3.40–3.49 Å
Br ×1 at 0.8150 0.8566 0.2957; neighbours 1 Y at 2.81 Å, 2 Ba at 3.26–3.43 Å
Br ×1 at 0.2402 0.4904 0.0381; neighbours 1 Y at 2.75 Å, 2 Ba at 3.33–3.55 Å
Br ×1 at 0.4244 0.6861 0.8526; neighbours 1 Y at 2.77 Å, 2 Ba at 3.30–3.56 Å
Volume 940.7 Å³ per formula unit, formation energy -63.20 eV per formula unit

B2CN2
Space group R3m (No. 160), 30 atoms in the conventional cell
Cell: a = 2.561 Å, c = 31.249 Å
B ×3 at 0.0000 0.0000 0.3993; neighbours 3 C at 1.57 Å, 1 N at 1.59 Å
B ×3 at 0.3333 0.6667 0.4655; neighbours 4 N at 1.55–1.61 Å
B ×3 at 0.6667 0.3333 0.5325; neighbours 4 N at 1.55–1.61 Å
B ×3 at 0.0000 0.0000 0.5994; neighbours 4 N at 1.55–1.58 Å
C ×3 at 0.6667 0.3333 0.3372; neighbours 1 C at 1.40 Å, 3 N at 1.61 Å
C ×3 at 0.6667 0.3333 0.3820; neighbours 1 C at 1.40 Å, 3 B at 1.57 Å
N ×3 at 0.0000 0.0000 0.4502; neighbours 4 B at 1.55–1.59 Å
N ×3 at 0.3333 0.6667 0.5171; neighbours 4 B at 1.55–1.61 Å
N ×3 at 0.6667 0.3333 0.5840; neighbours 4 B at 1.55–1.61 Å
N ×3 at 0.0000 0.0000 0.6501; neighbours 1 B at 1.58 Å, 3 C at 1.61 Å
Volume 29.6 Å³ per formula unit, formation energy -3.24 eV per formula unit

Er2Fe3Al
Space group R-3m (No. 166), 18 atoms in the conventional cell
Cell: a = 5.196 Å, c = 12.795 Å
Er ×6 at 0.3333 0.6667 0.7891; neighbours 9 Fe at 3.03–3.09 Å, 3 Al at 3.05 Å, 4 Er at 3.13–3.21 Å
Al ×3 at 0.6667 0.3333 0.8333; neighbours 6 Fe at 2.61 Å, 6 Er at 3.05 Å
Fe ×9 at 0.3333 0.1667 0.6667; neighbours 4 Fe at 2.60 Å, 2 Al at 2.61 Å, 6 Er at 3.03–3.09 Å
Volume 99.7 Å³ per formula unit, formation energy -1.27 eV per formula unit
Same arrangement of atoms: Y2Ru3Ni, Tb2Co3Ni, Dy2Fe3Ni, Zr2MnFe3

Cu3Cr4Ti2Se12
Space group C2/c (No. 15), 84 atoms in the conventional cell
Cell: a = 10.383 Å, b = 10.368 Å, c = 16.308 Å, β = 107.37 °
Ti ×8 at 0.0844 0.2453 0.1655; neighbours 6 Se at 2.53–2.57 Å
Cr ×4 at 0.7500 0.2500 0.5000; neighbours 6 Se at 2.51 Å
Cr ×8 at 0.8326 0.4957 0.1669; neighbours 6 Se at 2.51–2.53 Å
Cr ×4 at 0.0000 0.0000 0.5000; neighbours 6 Se at 2.51 Å
Cu ×8 at 0.8360 0.6219 0.4190; neighbours 4 Se at 2.36–2.37 Å
Cu ×4 at 0.0000 0.1322 0.7500; neighbours 4 Se at 2.36 Å
Se ×8 at 0.8392 0.2519 0.1695; neighbours 1 Cu at 2.37 Å, 1 Cr at 2.53 Å, 2 Ti at 2.57 Å
Se ×8 at 0.1738 0.2611 0.8383; neighbours 1 Cu at 2.36 Å, 2 Cr at 2.52 Å, 1 Ti at 2.53 Å
Se ×8 at 0.0088 0.7572 0.5030; neighbours 1 Cu at 2.37 Å, 2 Cr at 2.52 Å, 1 Ti at 2.53 Å
Se ×8 at 0.0775 0.4909 0.1711; neighbours 1 Cu at 2.37 Å, 2 Cr at 2.52 Å, 1 Ti at 2.55 Å
Se ×8 at 0.4124 0.4992 0.8381; neighbours 1 Cu at 2.36 Å, 2 Cr at 2.52 Å, 1 Ti at 2.54 Å
Se ×8 at 0.7445 0.4919 0.5062; neighbours 1 Cu at 2.36 Å, 3 Cr at 2.51 Å
Volume 418.9 Å³ per formula unit, formation energy -16.72 eV per formula unit